# Crystal structures (computed, machine-learned potential, ±3 kJ/mol per atom)

### Ni2Te3O8
Space group C2/c (No. 15), 52 atoms in the conventional cell
Cell: a = 12.346 Å, b = 5.176 Å, c = 11.429 Å, β = 98.66 °
Ni ×8 at 0.7652 0.8202 0.1436; neighbours 6 O at 2.00–2.17 Å
Te ×4 at 0.5000 0.3194 0.7500; neighbours 4 O at 1.87–2.08 Å
Te ×8 at 0.8654 0.8171 0.4424; neighbours 4 O at 1.88–2.31 Å
O ×8 at 0.7343 0.0094 0.9738; neighbours 2 Te at 1.93–2.31 Å, 2 Ni at 2.16 Å
O ×8 at 0.7995 0.3460 0.8029; neighbours 1 Te at 1.88 Å, 2 Ni at 2.00–2.04 Å
O ×8 at 0.8873 0.8517 0.8678; neighbours 2 Te at 1.95–2.08 Å, 1 Ni at 2.07 Å
O ×8 at 0.9190 0.9495 0.1454; neighbours 1 Te at 1.87 Å, 1 Ni at 2.01 Å
Volume 180.5 Å³ per formula unit, formation energy -1522 kJ/mol

### NiV2Te2O10
Space group P-1 (No. 2), 15 atoms in the conventional cell
Cell: a = 4.777 Å, b = 6.348 Å, c = 6.535 Å, α = 84.61 °, β = 69.45 °, γ = 71.95 °
V ×2 at 0.6442 0.6096 0.6310; neighbours 6 O at 1.65–2.32 Å
Ni ×1 at 0.0000 0.5000 0.0000; neighbours 6 O at 2.02–2.10 Å
Te ×2 at 0.2788 0.9098 0.2246; neighbours 4 O at 1.88–2.28 Å
O ×2 at 0.0383 0.5285 0.2933; neighbours 2 V at 1.71–2.32 Å, 1 Ni at 2.02 Å
O ×2 at 0.6545 0.3510 0.1384; neighbours 1 V at 1.65 Å, 1 Ni at 2.05 Å
O ×2 at 0.2978 0.1736 0.9624; neighbours 2 Te at 1.89–2.28 Å, 1 Ni at 2.10 Å
O ×2 at 0.6044 0.3218 0.5716; neighbours 1 Te at 1.97 Å, 2 V at 1.98–2.01 Å
O ×2 at 0.7156 0.8848 0.5883; neighbours 1 V at 1.86 Å, 1 Te at 1.88 Å
Volume 176.4 Å³ per formula unit, formation energy -2527 kJ/mol

### NiTiO3
Space group P1 (No. 1), 30 atoms in the conventional cell
Cell: a = 5.000 Å, b = 5.409 Å, c = 12.442 Å, α = 93.13 °, β = 90.22 °, γ = 117.31 °
Ti ×1 at 0.4825 0.9412 0.8910; neighbours 6 O at 1.82–2.14 Å
Ti ×1 at 0.5259 0.0443 0.6169; neighbours 6 O at 1.85–2.11 Å
Ti ×1 at 0.8488 0.7126 0.2846; neighbours 6 O at 1.85–2.11 Å
Ti ×1 at 0.1406 0.2815 0.7183; neighbours 6 O at 1.83–2.13 Å
Ti ×1 at 0.4641 0.9407 0.3812; neighbours 6 O at 1.85–2.11 Å
Ti ×1 at 0.8271 0.6058 0.0488; neighbours 6 O at 1.85–2.16 Å
Ni ×1 at 0.1967 0.3936 0.9514; neighbours 6 O at 1.98–2.11 Å
Ni ×1 at 0.7940 0.5933 0.5499; neighbours 6 O at 2.02–2.11 Å
Ni ×1 at 0.8643 0.7277 0.7815; neighbours 6 O at 2.00–2.11 Å
Ni ×1 at 0.1298 0.2681 0.2165; neighbours 6 O at 1.97–2.12 Å
Ni ×1 at 0.1927 0.3909 0.4515; neighbours 6 O at 2.03–2.11 Å
Ni ×1 at 0.5364 0.0645 0.1176; neighbours 6 O at 2.02–2.13 Å
O ×1 at 0.8807 0.0952 0.8492; neighbours 2 Ti at 1.86–2.09 Å, 2 Ni at 2.03–2.08 Å
O ×1 at 0.3176 0.0018 0.7510; neighbours 3 Ti at 1.94–2.13 Å, 1 Ni at 2.11 Å
O ×1 at 0.4722 0.2236 0.9751; neighbours 2 Ti at 1.82–2.16 Å, 2 Ni at 2.00–2.10 Å
O ×1 at 0.8773 0.4208 0.6841; neighbours 2 Ti at 1.85–2.11 Å, 2 Ni at 2.03–2.09 Å
O ×1 at 0.0341 0.6787 0.9203; neighbours 2 Ti at 1.87–2.08 Å, 2 Ni at 2.00–2.10 Å
O ×1 at 0.2439 0.7728 0.5232; neighbours 2 Ti at 1.85–2.11 Å, 2 Ni at 2.04–2.11 Å
O ×1 at 0.4199 0.5586 0.8094; neighbours 2 Ti at 1.83–2.14 Å, 2 Ni at 2.02–2.11 Å
O ×1 at 0.6338 0.6615 0.4108; neighbours 2 Ti at 1.87–2.09 Å, 2 Ni at 2.02–2.10 Å
O ×1 at 0.7901 0.9036 0.6474; neighbours 2 Ti at 1.85–2.13 Å, 2 Ni at 2.02–2.08 Å
O ×1 at 0.2038 0.0863 0.3515; neighbours 2 Ti at 1.85–2.11 Å, 2 Ni at 2.03–2.10 Å
O ×1 at 0.3521 0.3203 0.5917; neighbours 2 Ti at 1.87–2.08 Å, 2 Ni at 2.04–2.11 Å
O ×1 at 0.5740 0.4484 0.1861; neighbours 2 Ti at 1.85–2.10 Å, 2 Ni at 2.02–2.13 Å
O ×1 at 0.7438 0.2113 0.4815; neighbours 2 Ti at 1.89–2.03 Å, 2 Ni at 2.04–2.09 Å
O ×1 at 0.9663 0.3416 0.0846; neighbours 1 Ti at 1.92 Å, 3 Ni at 1.97–2.04 Å
O ×1 at 0.1161 0.5724 0.3185; neighbours 2 Ti at 1.87–2.06 Å, 2 Ni at 2.05–2.09 Å
O ×1 at 0.5528 0.7632 0.0139; neighbours 2 Ti at 1.96 Å, 2 Ni at 2.05–2.08 Å
O ×1 at 0.6860 0.9938 0.2584; neighbours 2 Ti at 1.85–2.07 Å, 2 Ni at 2.02–2.11 Å
O ×1 at 0.0841 0.8852 0.1461; neighbours 2 Ti at 1.85–2.10 Å, 2 Ni at 2.05–2.12 Å
Volume 49.7 Å³ per formula unit, formation energy -1195 kJ/mol

### NiTiO3
Space group P1 (No. 1), 50 atoms in the conventional cell
Cell: a = 5.012 Å, b = 5.411 Å, c = 20.796 Å, α = 85.62 °, β = 89.90 °, γ = 62.48 °
Ti ×1 at 0.3884 0.2150 0.7710; neighbours 6 O at 1.85–2.12 Å
Ti ×1 at 0.9925 0.0110 0.5719; neighbours 6 O at 1.84–2.13 Å
Ti ×1 at 0.7921 0.4035 0.8324; neighbours 6 O at 1.85–2.14 Å
Ti ×1 at 0.5937 0.8128 0.3725; neighbours 6 O at 1.84–2.13 Å
Ti ×1 at 0.3952 0.2041 0.6293; neighbours 6 O at 1.84–2.11 Å
Ti ×1 at 0.1999 0.6029 0.1706; neighbours 6 O at 1.85–2.13 Å
Ti ×1 at 0.9966 0.0050 0.4297; neighbours 6 O at 1.83–2.11 Å
Ti ×1 at 0.5954 0.7993 0.2312; neighbours 6 O at 1.83–2.11 Å
Ti ×1 at 0.5020 0.0154 0.0663; neighbours 6 O at 1.83–2.15 Å, 1 Ti at 2.81 Å
Ti ×1 at 0.2263 0.5870 0.0233; neighbours 6 O at 1.75–2.23 Å, 1 Ti at 2.81 Å
Ni ×1 at 0.7955 0.4165 0.9690; neighbours 6 O at 1.96–2.17 Å
Ni ×1 at 0.5123 0.9882 0.9263; neighbours 6 O at 1.96–2.26 Å
Ni ×1 at 0.1022 0.7884 0.7297; neighbours 6 O at 2.01–2.10 Å
Ni ×1 at 0.0792 0.8341 0.8672; neighbours 6 O at 2.00–2.09 Å
Ni ×1 at 0.7044 0.5878 0.5304; neighbours 6 O at 2.02–2.11 Å
Ni ×1 at 0.6867 0.6243 0.6710; neighbours 6 O at 2.02–2.14 Å
Ni ×1 at 0.3040 0.3889 0.3297; neighbours 6 O at 2.02–2.11 Å
Ni ×1 at 0.2861 0.4260 0.4702; neighbours 6 O at 2.02–2.12 Å
Ni ×1 at 0.9085 0.1850 0.1307; neighbours 6 O at 1.99–2.15 Å
Ni ×1 at 0.8897 0.2231 0.2704; neighbours 6 O at 2.02–2.10 Å
O ×1 at 0.7646 0.1723 0.9080; neighbours 3 Ni at 1.96–2.03 Å, 1 Ti at 1.98 Å
O ×1 at 0.2507 0.1122 0.8456; neighbours 2 Ti at 1.85–2.11 Å, 2 Ni at 2.00–2.07 Å
O ×1 at 0.2378 0.2422 0.9942; neighbours 2 Ti at 1.93–1.98 Å, 2 Ni at 2.02–2.08 Å
O ×1 at 0.3832 0.5613 0.8090; neighbours 2 Ti at 1.87–2.08 Å, 2 Ni at 2.04–2.08 Å
O ×1 at 0.3308 0.7143 0.9528; neighbours 1 Ti at 1.75 Å, 3 Ni at 2.06–2.14 Å
O ×1 at 0.3657 0.9815 0.7104; neighbours 2 Ti at 1.89–2.04 Å, 2 Ni at 2.05–2.09 Å
O ×1 at 0.8287 0.6395 0.8873; neighbours 1 Ti at 1.85 Å, 3 Ni at 2.00–2.06 Å
O ×1 at 0.8483 0.9116 0.6454; neighbours 2 Ti at 1.84–2.09 Å, 2 Ni at 2.05–2.10 Å
O ×1 at 0.8014 0.0596 0.7867; neighbours 2 Ti at 1.86–2.14 Å, 2 Ni at 2.01–2.09 Å
O ×1 at 0.9827 0.3576 0.6093; neighbours 2 Ti at 1.87–2.06 Å, 2 Ni at 2.06 Å
O ×1 at 0.9422 0.4991 0.7537; neighbours 2 Ti at 1.93–2.06 Å, 2 Ni at 2.02–2.09 Å
O ×1 at 0.9667 0.7810 0.5106; neighbours 2 Ti at 1.89–2.04 Å, 2 Ni at 2.05–2.09 Å
O ×1 at 0.4195 0.4388 0.6858; neighbours 2 Ti at 1.84–2.12 Å, 2 Ni at 2.02–2.10 Å
O ×1 at 0.4500 0.7123 0.4458; neighbours 2 Ti at 1.84–2.09 Å, 2 Ni at 2.05–2.09 Å
O ×1 at 0.4038 0.8561 0.5885; neighbours 2 Ti at 1.85–2.11 Å, 2 Ni at 2.02–2.14 Å
O ×1 at 0.5841 0.1584 0.4091; neighbours 2 Ti at 1.87–2.05 Å, 2 Ni at 2.05–2.08 Å
O ×1 at 0.5423 0.3000 0.5528; neighbours 2 Ti at 1.89–2.08 Å, 2 Ni at 2.02–2.09 Å
O ×1 at 0.5683 0.5806 0.3111; neighbours 2 Ti at 1.90–2.01 Å, 2 Ni at 2.05–2.10 Å
O ×1 at 0.0220 0.2382 0.4862; neighbours 2 Ti at 1.83–2.13 Å, 2 Ni at 2.02–2.11 Å
O ×1 at 0.0494 0.5136 0.2453; neighbours 2 Ti at 1.85–2.08 Å, 2 Ni at 2.05–2.10 Å
O ×1 at 0.0053 0.6565 0.3885; neighbours 2 Ti at 1.85–2.11 Å, 2 Ni at 2.02–2.12 Å
O ×1 at 0.1863 0.9528 0.2102; neighbours 2 Ti at 1.86–2.09 Å, 2 Ni at 2.04–2.08 Å
O ×1 at 0.1438 0.1001 0.3531; neighbours 2 Ti at 1.89–2.08 Å, 2 Ni at 2.02–2.09 Å
O ×1 at 0.1785 0.3644 0.1141; neighbours 3 Ti at 1.85–2.23 Å, 1 Ni at 2.01 Å
O ×1 at 0.6224 0.0367 0.2860; neighbours 2 Ti at 1.83–2.13 Å, 2 Ni at 2.03–2.11 Å
O ×1 at 0.6432 0.2998 0.0514; neighbours 2 Ti at 1.97–2.00 Å, 2 Ni at 1.99–2.05 Å
O ×1 at 0.6075 0.4495 0.1898; neighbours 2 Ti at 1.85–2.11 Å, 2 Ni at 2.03–2.10 Å
O ×1 at 0.7863 0.7620 0.0176; neighbours 2 Ti at 1.83–1.96 Å, 2 Ni at 2.17–2.26 Å
O ×1 at 0.7381 0.8945 0.1504; neighbours 3 Ti at 1.95–2.13 Å, 1 Ni at 2.12 Å
O ×1 at 0.2469 0.8327 0.0872; neighbours 3 Ti at 1.98–2.13 Å, 1 Ni at 2.15 Å
Volume 49.8 Å³ per formula unit, formation energy -1194 kJ/mol

### Ni3Ti3O
Space group Fd-3m (No. 227), 112 atoms in the conventional cell, origin choice 2
Cell: a = 10.995 Å
Ti ×48 at 0.8750 0.5697 0.8750; neighbours 2 O at 2.09 Å, 6 Ni at 2.59–2.78 Å, 4 Ti at 2.88 Å
Ni ×16 at 0.5000 0.5000 0.0000; neighbours 6 Ni at 2.39 Å, 6 Ti at 2.78 Å
Ni ×32 at 0.2099 0.7099 0.7099; neighbours 6 Ni at 2.39–2.64 Å, 6 Ti at 2.59–2.76 Å
O ×16 at 0.0000 0.5000 0.0000; neighbours 6 Ti at 2.09 Å
Volume 83.1 Å³ per formula unit, formation energy -729 kJ/mol

### NiTiO3
Space group P1 (No. 1), 60 atoms in the conventional cell
Cell: a = 5.012 Å, b = 5.411 Å, c = 24.920 Å, α = 93.46 °, β = 90.10 °, γ = 117.52 °
Ti ×1 at 0.4653 0.9393 0.1910; neighbours 6 O at 1.85–2.11 Å
Ti ×1 at 0.1362 0.2765 0.3569; neighbours 6 O at 1.84–2.12 Å
Ti ×1 at 0.8484 0.7095 0.1398; neighbours 6 O at 1.85–2.13 Å
Ti ×1 at 0.8035 0.6096 0.5234; neighbours 6 O at 1.84–2.12 Å
Ti ×1 at 0.5195 0.0447 0.3091; neighbours 6 O at 1.84–2.10 Å
Ti ×1 at 0.4713 0.9410 0.6897; neighbours 6 O at 1.84–2.12 Å
Ti ×1 at 0.1872 0.3776 0.4754; neighbours 6 O at 1.84–2.11 Å
Ti ×1 at 0.1441 0.2849 0.8578; neighbours 6 O at 1.85–2.13 Å
Ti ×1 at 0.8552 0.7106 0.6419; neighbours 6 O at 1.84–2.11 Å
Ti ×1 at 0.5197 0.0481 0.8074; neighbours 6 O at 1.84–2.11 Å
Ti ×1 at 0.4810 0.9418 0.9448; neighbours 6 O at 1.83–2.16 Å, 1 Ti at 2.81 Å
Ti ×1 at 0.2198 0.3987 0.9805; neighbours 6 O at 1.75–2.24 Å, 1 Ti at 2.81 Å
Ni ×1 at 0.8069 0.6057 0.0259; neighbours 6 O at 1.95–2.18 Å
Ni ×1 at 0.5375 0.0622 0.0616; neighbours 6 O at 1.96–2.27 Å
Ni ×1 at 0.1928 0.3930 0.2253; neighbours 6 O at 2.01–2.10 Å
Ni ×1 at 0.1239 0.2556 0.1106; neighbours 6 O at 2.00–2.08 Å
Ni ×1 at 0.8616 0.7271 0.3915; neighbours 6 O at 2.02–2.10 Å
Ni ×1 at 0.7969 0.5965 0.2743; neighbours 6 O at 2.02–2.13 Å
Ni ×1 at 0.5295 0.0604 0.5581; neighbours 6 O at 2.02–2.10 Å
Ni ×1 at 0.4633 0.9292 0.4415; neighbours 6 O at 2.02–2.11 Å
Ni ×1 at 0.1957 0.3930 0.7252; neighbours 6 O at 2.03–2.11 Å
Ni ×1 at 0.1311 0.2624 0.6081; neighbours 6 O at 2.02–2.11 Å
Ni ×1 at 0.8661 0.7294 0.8909; neighbours 6 O at 1.99–2.14 Å
Ni ×1 at 0.8006 0.5980 0.7746; neighbours 6 O at 2.02–2.10 Å
O ×1 at 0.7961 0.8905 0.0766; neighbours 3 Ni at 1.95–2.03 Å, 1 Ti at 1.98 Å
O ×1 at 0.3025 0.9919 0.1286; neighbours 2 Ti at 1.85–2.11 Å, 2 Ni at 2.00–2.07 Å
O ×1 at 0.2408 0.7633 0.0047; neighbours 2 Ti at 1.93–1.98 Å, 2 Ni at 2.02–2.08 Å
O ×1 at 0.4473 0.5670 0.1590; neighbours 2 Ti at 1.87–2.08 Å, 2 Ni at 2.04–2.08 Å
O ×1 at 0.3473 0.3183 0.0392; neighbours 1 Ti at 1.75 Å, 3 Ni at 2.07–2.14 Å
O ×1 at 0.4628 0.2132 0.2411; neighbours 2 Ti at 1.88–2.05 Å, 2 Ni at 2.05–2.09 Å
O ×1 at 0.8670 0.4371 0.0937; neighbours 1 Ti at 1.85 Å, 3 Ni at 2.00–2.05 Å
O ×1 at 0.9670 0.3261 0.2955; neighbours 2 Ti at 1.84–2.09 Å, 2 Ni at 2.04–2.10 Å
O ×1 at 0.8730 0.0838 0.1776; neighbours 2 Ti at 1.86–2.13 Å, 2 Ni at 2.01–2.08 Å
O ×1 at 0.1137 0.9043 0.3255; neighbours 2 Ti at 1.87–2.07 Å, 2 Ni at 2.05–2.07 Å
O ×1 at 0.0245 0.6662 0.2052; neighbours 2 Ti at 1.93–2.06 Å, 2 Ni at 2.02–2.09 Å
O ×1 at 0.1307 0.5475 0.4076; neighbours 2 Ti at 1.89–2.05 Å, 2 Ni at 2.04–2.09 Å
O ×1 at 0.5248 0.7723 0.2617; neighbours 2 Ti at 1.84–2.11 Å, 2 Ni at 2.02–2.10 Å
O ×1 at 0.6351 0.6591 0.4619; neighbours 2 Ti at 1.84–2.09 Å, 2 Ni at 2.05–2.09 Å
O ×1 at 0.5419 0.4198 0.3428; neighbours 2 Ti at 1.85–2.10 Å, 2 Ni at 2.02–2.13 Å
O ×1 at 0.7817 0.2376 0.4921; neighbours 2 Ti at 1.87–2.07 Å, 2 Ni at 2.05–2.07 Å
O ×1 at 0.6919 0.9995 0.3726; neighbours 2 Ti at 1.88–2.09 Å, 2 Ni at 2.02–2.09 Å
O ×1 at 0.7983 0.8804 0.5741; neighbours 2 Ti at 1.89–2.05 Å, 2 Ni at 2.04–2.09 Å
O ×1 at 0.1939 0.1068 0.4280; neighbours 2 Ti at 1.84–2.12 Å, 2 Ni at 2.02–2.10 Å
O ×1 at 0.3029 0.9923 0.6284; neighbours 2 Ti at 1.84–2.09 Å, 2 Ni at 2.05–2.09 Å
O ×1 at 0.2096 0.7531 0.5094; neighbours 2 Ti at 1.86–2.11 Å, 2 Ni at 2.02–2.11 Å
O ×1 at 0.4495 0.5706 0.6588; neighbours 2 Ti at 1.87–2.06 Å, 2 Ni at 2.05–2.08 Å
O ×1 at 0.3595 0.3328 0.5391; neighbours 2 Ti at 1.89–2.08 Å, 2 Ni at 2.02–2.09 Å
O ×1 at 0.4660 0.2138 0.7405; neighbours 2 Ti at 1.90–2.01 Å, 2 Ni at 2.04–2.10 Å
O ×1 at 0.8616 0.4399 0.5945; neighbours 2 Ti at 1.84–2.12 Å, 2 Ni at 2.02–2.10 Å
O ×1 at 0.9688 0.3243 0.7953; neighbours 2 Ti at 1.86–2.08 Å, 2 Ni at 2.05–2.10 Å
O ×1 at 0.8774 0.0861 0.6760; neighbours 2 Ti at 1.85–2.11 Å, 2 Ni at 2.03–2.11 Å
O ×1 at 0.1175 0.9084 0.8245; neighbours 2 Ti at 1.86–2.10 Å, 2 Ni at 2.04–2.08 Å
O ×1 at 0.0273 0.6658 0.7055; neighbours 2 Ti at 1.88–2.08 Å, 2 Ni at 2.02–2.09 Å
O ×1 at 0.1417 0.5612 0.9046; neighbours 3 Ti at 1.85–2.24 Å, 1 Ni at 2.01 Å
O ×1 at 0.5284 0.7745 0.7613; neighbours 2 Ti at 1.84–2.12 Å, 2 Ni at 2.03–2.11 Å
O ×1 at 0.6272 0.6675 0.9570; neighbours 2 Ti at 1.97–2.00 Å, 2 Ni at 1.99–2.05 Å
O ×1 at 0.5455 0.4251 0.8416; neighbours 2 Ti at 1.85–2.11 Å, 2 Ni at 2.03–2.10 Å
O ×1 at 0.7819 0.2283 0.9851; neighbours 2 Ti at 1.83–1.96 Å, 2 Ni at 2.18–2.27 Å
O ×1 at 0.6893 0.0065 0.8744; neighbours 3 Ti at 1.94–2.13 Å, 1 Ni at 2.12 Å
O ×1 at 0.2189 0.1107 0.9271; neighbours 3 Ti at 1.98–2.13 Å, 1 Ni at 2.14 Å
Volume 49.8 Å³ per formula unit, formation energy -1195 kJ/mol